## Crystal structures (computed, ±0.05 eV/atom)

### LiMnP2O7
Space group P1 (No. 1), 88 atoms in the conventional cell
Cell: a = 9.520 Å, b = 9.597 Å, c = 10.921 Å, α = 78.37 °, β = 89.68 °, γ = 88.86 °
Li: neighbours 4 to 5 O at 1.79–2.22 Å
Mn: neighbours 5 to 6 O at 1.86–2.57 Å
P: neighbours 4 O at 1.45–1.60 Å
O: neighbours 1 to 2 P at 1.45–1.60 Å, 0 to 2 Li at 1.79–2.22 Å, 0 to 2 Mn at 1.86–2.57 Å
Volume 122.1 Å³ per formula unit, formation energy -2.399 eV/atom

### Na5Sc2Nb2Si3P3O24
Space group P1 (No. 1), 117 atoms in the conventional cell
Cell: a = 8.865 Å, b = 8.868 Å, c = 22.125 Å, α = 89.39 °, β = 89.57 °, γ = 60.25 °
Na: neighbours 5 to 8 O at 2.25–3.04 Å
Sc: neighbours 6 O at 1.95–2.22 Å
Nb: neighbours 6 O at 1.87–2.12 Å
Si: neighbours 4 O at 1.56–1.69 Å
P: neighbours 4 O at 1.49–1.60 Å
O: neighbours 0 to 1 P at 1.49–1.60 Å, 0 to 1 Sc at 1.95–2.22 Å, 0 to 3 Na at 2.25–3.04 Å, 0 to 1 Si at 1.56–1.69 Å, 0 to 1 Nb at 1.87–2.12 Å
Volume 503.3 Å³ per formula unit, formation energy -2.906 eV/atom

### CoH12Br2O12
Space group Pa-3 (No. 205), 108 atoms in the conventional cell
Cell: a = 10.193 Å
Co ×4 at 0.5000 0.5000 0.0000; neighbours 6 O at 2.09 Å
H ×24 at 0.9280 0.5430 0.2508; neighbours 1 O at 0.98 Å
H ×24 at 0.2529 0.4609 0.9363; neighbours 1 O at 0.98 Å
Br ×8 at 0.2384 0.7616 0.2616; neighbours 3 O at 1.65 Å
O ×24 at 0.3421 0.6572 0.6668; neighbours 1 Br at 1.65 Å
O ×24 at 0.5376 0.5313 0.8008; neighbours 2 H at 0.98 Å, 1 Co at 2.09 Å
Volume 264.8 Å³ per formula unit, formation energy -0.822 eV/atom
Same arrangement of atoms: NiH12Cl2O12, MgH12Br2O12

TaMo2W
Space group Pm (No. 6), 4 atoms in the conventional cell
Cell: a = 2.768 Å, b = 4.492 Å, c = 5.258 Å, β = 100.31 °
Ta ×1 at 0.2459 0.5000 0.0005; neighbours 8 Mo at 2.74–3.19 Å, 2 Ta at 2.77 Å, 4 W at 2.77–3.16 Å
Mo ×1 at 0.9940 0.0000 0.2507; neighbours 4 W at 2.74–3.22 Å, 6 Mo at 2.75–3.19 Å, 4 Ta at 2.75–3.18 Å
Mo ×1 at 0.7524 0.5000 0.5009; neighbours 4 Ta at 2.74–3.19 Å, 4 W at 2.74–3.18 Å, 6 Mo at 2.75–3.19 Å
W ×1 at 0.5078 0.0000 0.7479; neighbours 8 Mo at 2.74–3.22 Å, 2 W at 2.77 Å, 4 Ta at 2.77–3.16 Å
Volume 64.3 Å³ per formula unit, formation energy -0.080 eV/atom

---

HfNb
Space group Cmmm (No. 65), 4 atoms in the conventional cell
Cell: a = 3.451 Å, b = 4.816 Å, c = 4.756 Å
Hf ×2 at 0.5000 0.5000 0.0000; neighbours 8 Nb at 2.94–3.38 Å, 6 Hf at 2.96–3.45 Å
Nb ×2 at 0.5000 0.0000 0.5000; neighbours 8 Hf at 2.94–3.38 Å, 6 Nb at 2.96–3.45 Å
Volume 39.5 Å³ per formula unit, formation energy 0.145 eV/atom

---

K3Mn2Cl7
Space group I4/mmm (No. 139), 24 atoms in the conventional cell
Cell: a = 4.984 Å, c = 25.311 Å
K ×2 at 0.5000 0.5000 0.5000; neighbours 12 Cl at 3.49–3.52 Å
K ×4 at 0.0000 0.0000 0.1811; neighbours 9 Cl at 3.06–3.55 Å
Mn ×4 at 0.0000 0.0000 0.3995; neighbours 6 Cl at 2.47–2.54 Å
Cl ×8 at 0.5000 0.0000 0.4037; neighbours 2 Mn at 2.49 Å, 4 K at 3.29–3.49 Å
Cl ×4 at 0.5000 0.5000 0.1982; neighbours 1 Mn at 2.47 Å, 5 K at 3.06–3.55 Å
Cl ×2 at 0.5000 0.5000 0.0000; neighbours 2 Mn at 2.54 Å, 4 K at 3.52 Å
Volume 314.3 Å³ per formula unit, formation energy -2.000 eV/atom
Same arrangement of atoms: Ba3Zr2S7, Ba3Zr2O7, Ba3Sn2O7, Cs3Mg2Cl7